Solid-state reactions, energies at 0 K (computed, from a machine-learned potential)

4 KBr + HfS2 = 2 K2S + HfBr4
Formation energies (kJ/mol): KBr -387; HfS2 -515; K2S -363; HfBr4 -709.
ΔE = 2×(-363) + 1×(-709) − 4×(-387) − 1×(-515) = 628 ± 20 kJ/mol

6 RbCl + La2S3 = 3 Rb2S + 2 LaCl3
Formation energies (kJ/mol): RbCl -436.0; La2S3 -1201.4; Rb2S -350.8; LaCl3 -1075.6.
ΔE = 3×(-350.8) + 2×(-1075.6) − 6×(-436.0) − 1×(-1201.4) ≈ 614 ± 40 kJ/mol

* * *

4 Na3N + 3 ZrO2 -> 6 Na2O + Zr3N4   -152 ± 20 kcal/mol
La2Se3 + 2 NdI3 -> 2 LaI3 + Nd2Se3   -27 ± 9 kcal/mol
Mg3N2 + Al2Se3 -> 3 MgSe + 2 AlN   -135 ± 8 kcal/mol
3 MgS + 2 LuBr3 -> 3 MgBr2 + Lu2S3   -28 ± 7 kcal/mol
3 Rb2Se + Lu2Te3 -> 3 Rb2Te + Lu2Se3   -47 ± 10 kcal/mol
6 KBr + Y2O3 -> 3 K2O + 2 YBr3   365 ± 7 kcal/mol
Mg3N2 + 3 SrO -> 3 MgO + Sr3N2   29 ± 9 kcal/mol
CaCl2 + CdF2 -> CaF2 + CdCl2   -29 ± 1 kcal/mol